# Crystal structure (computed, ±0.05 eV/atom)

### YC2
Space group I4/mmm (No. 139), 6 atoms in the conventional cell
Cell: a = 3.642 Å, c = 6.173 Å
Y ×2 at 0.5000 0.5000 0.5000; neighbours 10 C at 2.44–2.66 Å, 12 Y at 3.64–4.02 Å
C ×4 at 0.0000 0.0000 0.6049; neighbours 1 C at 1.29 Å, 5 Y at 2.44–2.66 Å
Volume 40.9 Å³ per formula unit, formation energy -0.367 eV/atom